Relaxed crystal structure (calculated, machine-learned potential, ±0.03 eV per atom)

MgFe4O4F4
Space group P1 (No. 1), 13 atoms in the conventional cell
Cell: a = 2.992 Å, b = 5.168 Å, c = 9.677 Å, α = 100.22 °, β = 90.15 °, γ = 90.05 °
Mg ×1 at 0.9798 0.8770 0.7360; neighbours 3 F at 1.93–2.01 Å, 3 O at 1.95–2.20 Å
Fe ×1 at 0.9832 0.0063 0.0269; neighbours 4 O at 1.91–2.10 Å, 2 F at 2.03–2.26 Å
Fe ×1 at 0.9846 0.1392 0.4511; neighbours 2 O at 1.88–1.90 Å, 2 F at 2.07 Å
Fe ×1 at 0.4804 0.3638 0.7718; neighbours 3 O at 2.01–2.03 Å, 3 F at 2.13–2.15 Å
Fe ×1 at 0.4845 0.6372 0.2477; neighbours 3 O at 1.89–1.91 Å, 3 F at 2.08–2.17 Å
O ×1 at 0.4838 0.8699 0.1145; neighbours 3 Fe at 1.91 Å
O ×1 at 0.9856 0.7894 0.3501; neighbours 3 Fe at 1.89 Å
O ×1 at 0.9794 0.1891 0.6482; neighbours 3 Fe at 1.88–2.03 Å, 1 Mg at 1.95 Å
O ×1 at 0.4817 0.0738 0.8851; neighbours 3 Fe at 2.01–2.10 Å, 2 Mg at 2.20 Å
F ×1 at 0.4788 0.6735 0.6502; neighbours 2 Mg at 1.93 Å, 1 Fe at 2.15 Å
F ×1 at 0.9811 0.6248 0.8718; neighbours 1 Mg at 2.01 Å, 3 Fe at 2.13–2.26 Å
F ×1 at 0.9837 0.3809 0.1337; neighbours 3 Fe at 2.03–2.17 Å
F ×1 at 0.4843 0.3336 0.3628; neighbours 3 Fe at 2.07 Å
Volume 147.3 Å³ per formula unit, formation energy -28.34 eV per formula unit